## Crystal structure (calculated, ±0.05 eV/atom)

### Nd2ZnSb3
Space group R3m (No. 160), 18 atoms in the conventional cell
Cell: a = 4.351 Å, c = 33.085 Å
Nd ×3 at 0.6667 0.3333 0.4223; neighbours 6 Sb at 3.13–3.18 Å, 9 Nd at 4.35–4.52 Å
Nd ×3 at 0.6667 0.3333 0.2024; neighbours 6 Sb at 3.13 Å, 3 Zn at 3.72 Å, 9 Nd at 4.35–4.52 Å
Zn ×3 at 0.3333 0.6667 0.2853; neighbours 4 Sb at 2.58–2.66 Å, 3 Nd at 3.72 Å
Sb ×3 at 0.0000 0.0000 0.2589; neighbours 3 Zn at 2.66 Å, 3 Nd at 3.13 Å
Sb ×3 at 0.3333 0.6667 0.3634; neighbours 1 Zn at 2.58 Å, 3 Nd at 3.18 Å
Sb ×3 at 0.3333 0.6667 0.1452; neighbours 6 Nd at 3.13–3.14 Å
Volume 180.8 Å³ per formula unit, formation energy -0.809 eV/atom